Crystal structures of LiPr2Br2O4 (calculated, from a machine-learned potential, ±1.4 kcal/mol)

a) P1, 169.2 Å³ per formula unit, energy above the lowest 0.9 kcal/mol; a = 4.123 Å, b = 6.638 Å, c = 6.997 Å, α = 112.1 °, β = 90.8 °, γ = 105.8 °
   Li: 2 O at 1.93–2.31 Å, 3 Br at 2.66–2.81 Å
   Pr: 5 to 6 O at 2.03–2.50 Å, 3 Br at 3.02–3.28 Å
   Br: 1 to 2 Li at 2.66–2.81 Å, 3 Pr at 3.02–3.28 Å
   O: 0 to 1 Li at 1.93–2.31 Å, 2 to 3 Pr at 2.03–2.50 Å, 0 to 1 O at 1.51 Å
b) Cm, 164.5 Å³ per formula unit, energy above the lowest 0.0 kcal/mol; a = 11.583 Å, b = 4.144 Å, c = 7.661 Å, β = 116.5 °
   Li: 2 O at 1.95–2.01 Å, 2 Br at 2.56 Å
   Pr: 5 to 6 O at 1.98–2.60 Å, 3 Br at 3.04–3.33 Å
   Br: 0 to 2 Li at 2.56 Å, 3 Pr at 3.04–3.33 Å
   O: 2 to 3 Pr at 1.98–2.60 Å, 0 to 1 Li at 1.95–2.01 Å, 0 to 1 O at 1.50 Å
c) Pm, 157.9 Å³ per formula unit, energy above the lowest 6.4 kcal/mol; a = 5.974 Å, b = 4.128 Å, c = 6.937 Å, β = 112.6 °
   Li: 1 O at 1.87 Å, 3 Br at 2.43–2.50 Å
   Pr: 6 O at 1.95–2.66 Å, 4 Br at 3.04–3.90 Å
   Br: 1 to 2 Li at 2.43–2.50 Å, 4 Pr at 3.04–3.90 Å
   O: 3 Pr at 1.95–2.66 Å, 0 to 1 O at 1.51 Å, 0 to 1 Li at 1.87 Å
d) Pm, 159.4 Å³ per formula unit, energy above the lowest 18.7 kcal/mol; a = 6.036 Å, b = 4.170 Å, c = 6.870 Å, β = 112.8 °
   Li: 1 O at 1.89 Å, 3 Br at 2.42–2.51 Å
   Pr: 6 O at 2.29–2.64 Å, 4 Br at 3.03–3.84 Å
   Br: 1 to 2 Li at 2.42–2.51 Å, 4 Pr at 3.03–3.84 Å
   O: 0 to 1 Li at 1.89 Å, 3 Pr at 2.29–2.64 Å, 0 to 1 O at 1.51 Å

---

Crystal structures of LiPr2Pa2O8 (±7 meV/atom)

1) C2, 184.8 Å³ per formula unit, relative energy 95 meV/atom; a = 7.239 Å, b = 9.208 Å, c = 6.612 Å, β = 123.0 °
   Li: 4 O at 1.86–2.03 Å
   Pr: 6 to 8 O at 2.28–2.84 Å
   Pa: 6 to 8 O at 2.16–2.54 Å
   O: 0 to 1 Li at 1.86–2.03 Å, 1 to 2 Pr at 2.28–2.84 Å, 1 to 2 Pa at 2.16–2.54 Å
2) Imm2, 168.1 Å³ per formula unit, relative energy 0 meV/atom; a = 5.520 Å, b = 5.560 Å, c = 10.955 Å
   Li: 8 O at 2.26–2.39 Å
   Pr: 8 O at 2.42–2.49 Å
   Pa: 8 O at 2.31–2.42 Å
   O: 2 Pa at 2.31–2.42 Å, 1 Li at 2.26–2.39 Å, 2 Pr at 2.42–2.49 Å

---

Crystal structures of LiPr2Ta2Cl2O7

1) C2/m, 193.4 Å³ per formula unit, energy above the lowest 0 meV/atom; a = 15.307 Å, b = 3.997 Å, c = 6.954 Å, β = 114.6 °
   Li: 4 O at 2.00 Å, 2 Cl at 2.57 Å
   Pr: 6 O at 2.34–2.58 Å, 3 Cl at 2.92 Å
   Ta: 6 O at 1.95–2.19 Å
   Cl: 1 Li at 2.57 Å, 3 Pr at 2.92 Å
   O: 1 to 2 Ta at 1.95–2.19 Å, 0 to 2 Li at 2.00 Å, 0 to 3 Pr at 2.34–2.58 Å
2) Cm, 197.5 Å³ per formula unit, energy above the lowest 74 meV/atom; a = 15.725 Å, b = 3.972 Å, c = 6.777 Å, β = 111.1 °
   Li: 2 O at 1.91 Å, 2 Cl at 2.23 Å
   Pr: 6 O at 2.32–2.67 Å, 3 to 4 Cl at 2.90–3.80 Å
   Ta: 6 O at 1.91–2.31 Å
   Cl: 3 to 4 Pr at 2.90–3.80 Å, 0 to 2 Li at 2.23 Å
   O: 1 to 2 Ta at 1.91–2.31 Å, 0 to 3 Pr at 2.32–2.67 Å, 0 to 1 Li at 1.91 Å
3) Cm, 213.2 Å³ per formula unit, energy above the lowest 110 meV/atom; a = 16.663 Å, b = 3.981 Å, c = 6.716 Å, β = 106.8 °
   Li: 4 O at 1.95–2.06 Å, 1 Cl at 2.35 Å
   Pr: 4 to 5 O at 2.27–2.65 Å, 3 to 4 Cl at 2.76–3.74 Å
   Ta: 6 O at 1.87–2.27 Å
   Cl: 3 to 4 Pr at 2.76–3.74 Å, 0 to 1 Li at 2.35 Å
   O: 1 to 2 Ta at 1.87–2.27 Å, 0 to 2 Li at 1.95–2.06 Å, 0 to 3 Pr at 2.27–2.65 Å